Relaxed crystal structures (calculated, ±5 kJ/mol per atom)

### WTe2Cl6
Space group P-1 (No. 2), 18 atoms in the conventional cell
Cell: a = 6.205 Å, b = 7.525 Å, c = 10.905 Å, α = 101.32 °, β = 102.58 °, γ = 90.81 °
Te ×2; neighbours 2 Te at 2.69 Å
Te ×2; neighbours 2 Te at 2.69 Å
W ×2; neighbours 6 Cl at 2.27–2.38 Å
Cl ×2; neighbours 1 W at 2.35 Å
Cl ×2; neighbours 1 W at 2.29 Å
Cl ×2; neighbours 1 W at 2.31 Å
Cl ×2; neighbours 1 W at 2.33 Å
Cl ×2; neighbours 1 W at 2.27 Å
Cl ×2; neighbours 1 W at 2.38 Å
Volume 243.3 Å³ per formula unit, formation energy -620 kJ/mol

### BeTaOs2
Space group Fm-3m (No. 225), 16 atoms in the conventional cell
Cell: a = 6.044 Å
Ta ×4; neighbours 8 Os at 2.62 Å, 6 Be at 3.02 Å
Be ×4; neighbours 8 Os at 2.62 Å, 6 Ta at 3.02 Å
Os ×8; neighbours 4 Ta at 2.62 Å, 4 Be at 2.62 Å, 6 Os at 3.02 Å
Volume 55.2 Å³ per formula unit, formation energy -76 kJ/mol

### Li4Cu3Ti3W2O16
Space group P1 (No. 1), 28 atoms in the conventional cell
Cell: a = 5.865 Å, b = 5.891 Å, c = 9.838 Å, α = 87.32 °, β = 89.15 °, γ = 60.84 °
Li ×1; neighbours 4 O at 1.94–1.97 Å
Li ×1; neighbours 4 O at 1.87–2.19 Å
Li ×1; neighbours 4 O at 1.85–2.07 Å
Li ×1; neighbours 4 O at 1.96–2.14 Å
Ti ×1; neighbours 6 O at 1.81–2.22 Å
Ti ×1; neighbours 6 O at 1.84–2.22 Å
Ti ×1; neighbours 6 O at 1.86–2.30 Å
Cu ×1; neighbours 6 O at 2.04–2.29 Å
Cu ×1; neighbours 5 O at 1.91–2.32 Å
Cu ×1; neighbours 6 O at 1.89–2.44 Å
W ×1; neighbours 6 O at 1.80–2.10 Å
W ×1; neighbours 6 O at 1.81–2.23 Å
O ×1; neighbours 1 W at 1.81 Å, 1 Li at 2.00 Å, 1 Cu at 2.27 Å, 1 Ti at 2.30 Å
O ×1; neighbours 2 Ti at 2.03–2.09 Å, 1 W at 2.07 Å, 1 Li at 2.14 Å
O ×1; neighbours 2 Ti at 1.91 Å, 1 Li at 1.94 Å, 1 Cu at 2.04 Å
O ×1; neighbours 1 Li at 1.85 Å, 2 Ti at 1.91 Å, 1 Cu at 2.04 Å
O ×1; neighbours 1 Li at 1.87 Å, 1 Ti at 1.89 Å, 2 Cu at 1.89–1.93 Å
O ×1; neighbours 1 W at 1.85 Å, 1 Li at 2.07 Å, 1 Ti at 2.21 Å, 1 Cu at 2.32 Å
O ×1; neighbours 1 Ti at 1.81 Å, 1 Li at 1.96 Å, 1 W at 2.10 Å, 1 Cu at 2.29 Å
O ×1; neighbours 1 Ti at 1.84 Å, 1 Li at 1.99 Å, 1 W at 2.07 Å, 1 Cu at 2.22 Å
O ×1; neighbours 2 Ti at 1.96–2.01 Å, 1 Li at 2.19 Å, 1 W at 2.23 Å
O ×1; neighbours 1 W at 1.80 Å, 1 Li at 1.95 Å, 2 Cu at 2.06–2.29 Å
O ×1; neighbours 1 Ti at 1.86 Å, 1 Li at 1.94 Å, 1 W at 2.03 Å
O ×1; neighbours 1 Ti at 1.89 Å, 1 Li at 1.95 Å, 1 W at 2.03 Å, 1 Cu at 2.44 Å
O ×1; neighbours 2 Cu at 1.90 Å, 1 Ti at 1.91 Å, 1 Li at 1.99 Å
O ×1; neighbours 1 W at 1.83 Å, 1 Li at 2.04 Å, 1 Cu at 2.17 Å, 1 Ti at 2.22 Å
O ×1; neighbours 1 W at 1.81 Å, 1 Li at 1.97 Å, 2 Cu at 2.08–2.32 Å
O ×1; neighbours 1 W at 1.84 Å, 1 Li at 2.07 Å, 1 Cu at 2.18 Å, 1 Ti at 2.22 Å
Volume 296.5 Å³ per formula unit, formation energy -6171 kJ/mol